## La–Te compounds (calculated, ±0.03 eV per atom of the compound)

LaTe: Te per La 1.00; formation energy per La -3.56 eV; formation energy per Te -3.56 eV. La3Te4: Te per La 1.33; formation energy per La -4.24 eV; formation energy per Te -3.18 eV. La2Te3: Te per La 1.50; formation energy per La -4.57 eV; formation energy per Te -3.05 eV. LaTe2: Te per La 2.00; formation energy per La -4.81 eV; formation energy per Te -2.41 eV. La2Te5: Te per La 2.50; formation energy per La -4.87 eV; formation energy per Te -1.95 eV. LaTe3: Te per La 3.00; formation energy per La -4.93 eV; formation energy per Te -1.64 eV.

3 LaTe + Te -> La3Te4: -2.04 ± 0.3 eV, or -2.04 per Te
2 LaTe2 + Te → La2Te5: -0.11 ± 0.3 eV, or -0.11 per Te
La2Te5 + Te -> 2 LaTe3: -0.12 ± 0.3 eV, or -0.12 per Te

* * *

## Mixtures of solids and their lowest-energy products at 0 K

La2Te3 + MgTe: no products of lower energy found
XeF4 + MnF4: no products of lower energy found
GdBr3 + GaBr3: no products of lower energy found

* * *

La2Te3 + Mn: no products of lower energy found
TcF4 + Ir: no products of lower energy found
AlI3 + SiI4: no products of lower energy found
10 Tl2Te3 + 5 Cs2Te ⟶ Cs2Te3 + 4 Cs2Te5 + 4 Tl5Te3   -4.58 ± 1.2 eV
8 SnTe + 5 Ti ⟶ 8 Sn + Ti5Te8   -6.36 ± 0.8 eV
P2S5 + Pr2S3 ⟶ 2 PrPS4   -1.72 ± 0.3 eV
Y2Se3 + Pt: no products of lower energy found
15 Al2O3 + 30 Tm ⟶ 10 TmAl2 + 7 Tm2O3 + 2 Tm3Al5O12   -41.25 ± 0.8 eV
PrF3 + Pd: no products of lower energy found
SnSe + EuSe: no products of lower energy found

* * *

## Solid-state reactions, energies at 0 K

La2Te3 + 2 LuCl3 = 2 LaCl3 + Lu2Te3
Formation energies (eV): La2Te3 -9.143; LuCl3 -9.879; LaCl3 -11.148; Lu2Te3 -7.888.
ΔE = 2×(-11.148) + 1×(-7.888) − 1×(-9.143) − 2×(-9.879) ≈ -1.28 ± 0.4 eV

2 SrS + ZrTe2 = 2 SrTe + ZrS2
Formation energies (eV): SrS -4.97; ZrTe2 -3.08; SrTe -4.04; ZrS2 -5.23.
ΔE = 2×(-4.04) + 1×(-5.23) − 2×(-4.97) − 1×(-3.08) = -0.29 ± 0.2 eV

3 Ag2O + 2 ScN = 2 Ag3N + Sc2O3
Formation energies (eV): Ag2O -0.3605; ScN -4.2714; Ag3N 3.3027; Sc2O3 -19.9254.
ΔE = 2×(3.3027) + 1×(-19.9254) − 3×(-0.3605) − 2×(-4.2714) ≈ -3.70 ± 0.4 eV

2 ZnF2 + ZrBr4 = 2 ZnBr2 + ZrF4
Formation energies (eV): ZnF2 -8.01; ZrBr4 -7.22; ZnBr2 -3.32; ZrF4 -19.89.
ΔE = 2×(-3.32) + 1×(-19.89) − 2×(-8.01) − 1×(-7.22) = -3.29 ± 0.08 eV